## Polymorphs of HBO2 (calculated, from a machine-learned potential, ±0.6 kcal/mol)

1) Pnma, 39.0 Å³ per formula unit, energy above the lowest 2.6 kcal/mol
   B: 3 O at 1.36–1.38 Å
   H: 1 O at 0.98 Å
   O: 0 to 1 H at 0.98 Å, 1 to 2 B at 1.36–1.38 Å
2) P2_1/c, 34.6 Å³ per formula unit, energy above the lowest 1.3 kcal/mol
   B: 3 to 4 O at 1.35–1.56 Å
   H: 1 O at 0.98 Å
   O: 1 to 2 B at 1.35–1.56 Å, 0 to 2 H at 0.98 Å
3) P-43n, 29.4 Å³ per formula unit, energy above the lowest 0.0 kcal/mol
   B: 4 O at 1.43–1.52 Å
   H: 1 O at 1.01 Å
   O: 2 B at 1.43–1.52 Å, 0 to 1 H at 1.01 Å

---

## Polymorphs of HBr (±1.3 kJ/mol)

1) Fmm2, 47.2 Å³ per formula unit, relative energy 4.4 kJ/mol; a = 5.810 Å, b = 5.864 Å, c = 5.547 Å
   H (0.500, 0.500, 0.121): 1 Br at 1.42 Å
   Br (0.500, 0.000, 0.877): 1 H at 1.42 Å
2) Cm, 47.2 Å³ per formula unit, relative energy 4.4 kJ/mol; a = 6.914 Å, b = 4.106 Å, c = 4.130 Å, β = 126.4 °
   H (0.878, 0.000, 0.872): 1 Br at 1.42 Å
   Br (0.123, 0.500, 0.628): 1 H at 1.42 Å
3) Pnma, 44.9 Å³ per formula unit, relative energy 0.1 kJ/mol; a = 5.496 Å, b = 6.070 Å, c = 5.383 Å
   H (0.935, 0.750, 0.174): 1 Br at 1.43 Å
   Br (0.253, 0.750, 0.515): 1 H at 1.43 Å
4) Cm, 47.4 Å³ per formula unit, relative energy 4.4 kJ/mol; a = 6.840 Å, b = 4.141 Å, c = 4.126 Å, β = 125.8 °
   H (0.871, 0.000, 0.867): 1 Br at 1.42 Å
   Br (0.115, 0.500, 0.625): 1 H at 1.42 Å
5) Cm, 47.3 Å³ per formula unit, relative energy 4.4 kJ/mol; a = 5.551 Å, b = 5.842 Å, c = 3.984 Å, β = 132.9 °
   H (0.128, 0.000, 0.012): 1 Br at 1.42 Å
   Br (0.372, 0.000, 0.988): 1 H at 1.42 Å
6) Cmc2_1, 44.9 Å³ per formula unit, relative energy 0.0 kJ/mol; a = 6.070 Å, b = 5.339 Å, c = 5.541 Å
   H (0.000, 0.575, 0.679): 1 Br at 1.43 Å
   Br (0.000, 0.767, 0.499): 1 H at 1.43 Å

---

## Polymorphs of HCl

a) I4mm, 39.0 Å³ per formula unit, relative energy 3.7 kJ/mol; a = 3.871 Å, c = 5.205 Å
   H (0.500, 0.500, 0.373): 1 Cl at 1.28 Å
   Cl (0.000, 0.000, 0.627): 1 H at 1.28 Å
b) Cmc2_1, 37.7 Å³ per formula unit, relative energy 0.0 kJ/mol; a = 5.735 Å, b = 4.972 Å, c = 5.286 Å
   H (0.000, 0.574, 0.328): 1 Cl at 1.29 Å
   Cl (0.000, 0.755, 0.502): 1 H at 1.29 Å
c) Cm, 39.0 Å³ per formula unit, relative energy 3.7 kJ/mol; a = 5.209 Å, b = 5.433 Å, c = 3.787 Å, β = 133.3 °
   H (0.371, 0.500, 0.997): 1 Cl at 1.28 Å
   Cl (0.128, 0.500, 0.003): 1 H at 1.28 Å

---

## Polymorphs of HN2I (±7 meV/atom)

A) P1, 107.6 Å³ per formula unit, energy above the lowest 0 meV/atom
   H: 1 I at 1.61 Å
   I: 1 H at 1.61 Å
   N: 1 N at 1.10 Å
   N: 1 N at 1.10 Å
B) P1, 57.8 Å³ per formula unit, energy above the lowest 1447 meV/atom
   H: 1 N at 1.03 Å
   H: 1 N at 1.04 Å
   I: 3 N at 1.97 Å, 2 I at 3.10–3.18 Å
   I: 4 N at 1.95–2.25 Å, 2 I at 3.10–3.18 Å
   N: 1 H at 1.03 Å, 1 I at 1.95 Å
   N: 2 I at 1.97–2.06 Å
   N: 2 I at 1.97–1.99 Å
   N: 1 H at 1.04 Å, 2 I at 1.97–2.25 Å

---

## Polymorphs of HNF2 (±0.6 kcal/mol)

1) Pca2_1, 42.6 Å³ per formula unit, relative energy 0.0 kcal/mol; a = 6.536 Å, b = 4.813 Å, c = 5.417 Å
   H: 1 N at 1.03 Å
   N: 1 H at 1.03 Å, 2 F at 1.39 Å
   F: 1 N at 1.39 Å
2) P1, 55.0 Å³ per formula unit, relative energy 8.8 kcal/mol; a = 2.778 Å, b = 8.253 Å, c = 9.793 Å, α = 79.4 °, β = 87.2 °, γ = 85.9 °
   H: 1 F at 0.93 Å
   N: 1 F at 1.31 Å
   F: 0 to 1 N at 1.31 Å, 0 to 1 H at 0.93 Å

---

## Polymorphs of HNO (±1.9 kJ/mol)

a) C2/c, 29.9 Å³ per formula unit, relative energy 0.0 kJ/mol; a = 7.366 Å, b = 6.081 Å, c = 6.231 Å, β = 121.0 °
   H (0.723, 0.059, 0.973): 1 O at 1.00 Å
   N (0.500, 0.602, 0.250): 1 N at 1.18 Å, 2 O at 1.37 Å
   N (0.000, 0.296, 0.250): 1 N at 1.18 Å
   O (0.341, 0.461, 0.093): 1 H at 1.00 Å, 1 N at 1.37 Å
b) C2/c, 30.0 Å³ per formula unit, relative energy 0.0 kJ/mol; a = 7.419 Å, b = 6.081 Å, c = 6.224 Å, β = 121.2 °
   H (0.723, 0.558, 0.974): 1 O at 1.00 Å
   N (0.500, 0.102, 0.250): 1 N at 1.18 Å, 2 O at 1.37 Å
   N (0.000, 0.796, 0.250): 1 N at 1.18 Å
   O (0.341, 0.961, 0.093): 1 H at 1.00 Å, 1 N at 1.37 Å